LiMg14Bi polymorphs (computed, ±10 kJ/mol)

1) Amm2, 364.3 Å³ per formula unit, relative energy 0.0 kJ/mol
   Li: 10 Mg at 3.16–3.23 Å, 2 Bi at 3.16 Å
   Mg: 8 to 12 Mg at 3.11–3.24 Å, 0 to 2 Li at 3.16–3.23 Å, 0 to 2 Bi at 3.19–3.23 Å
   Bi: 2 Li at 3.16 Å, 10 Mg at 3.19–3.23 Å
2) P-6m2, 365.6 Å³ per formula unit, relative energy 19.3 kJ/mol
   Li: 12 Mg at 3.15–3.19 Å
   Mg: 10 to 12 Mg at 3.14–3.22 Å, 0 to 2 Li at 3.15–3.19 Å, 0 to 2 Bi at 3.19–3.23 Å
   Bi: 12 Mg at 3.19–3.23 Å